## Crystal structures (computed, machine-learned potential, ±0.05 eV per atom)

Sc6Co16Si7
Space group Fm-3m (No. 225), 116 atoms in the conventional cell
Cell: a = 11.367 Å
Sc ×24 at 0.0000 0.0000 0.7114
Co ×32 at 0.6200 0.6200 0.8800
Co ×32 at 0.8264 0.8264 0.6736
Si ×4 at 0.5000 0.5000 0.0000
Si ×24 at 0.7500 0.2500 0.5000
Volume 367.2 Å³ per formula unit, formation energy -18.14 eV per formula unit
Same arrangement of atoms: Ta6Fe16Si7, Sc6Ni16Si7, Zr6Co16Si7, Sc6Ru7Al16

---

NbSeI3
Space group C2/c (No. 15), 40 atoms in the conventional cell
Cell: a = 7.033 Å, b = 13.831 Å, c = 13.654 Å, β = 99.90 °
Nb ×8 at 0.9323 0.9392 0.8440
Se ×8 at 0.1561 0.8070 0.7945
I ×8 at 0.3406 0.6022 0.9650
I ×8 at 0.6262 0.8516 0.9099
I ×8 at 0.2438 0.5555 0.6901
Volume 163.6 Å³ per formula unit, formation energy -3.08 eV per formula unit

---

NaCoN8O12
Space group Cm (No. 8), 44 atoms in the conventional cell
Cell: a = 10.425 Å, b = 9.748 Å, c = 7.557 Å, β = 133.56 °
Na ×2 at 0.9684 0.5000 0.9170
Co ×2 at 0.5084 0.5000 0.0187
N ×4 at 0.5009 0.7012 0.0030
N ×2 at 0.7856 0.0000 0.5739
N ×2 at 0.6845 0.5000 0.3692
N ×2 at 0.8343 0.0000 0.0418
N ×2 at 0.2083 0.0000 0.0439
N ×4 at 0.0071 0.7507 0.5148
O ×2 at 0.1920 0.5000 0.8283
O ×2 at 0.3643 0.0000 0.2204
O ×2 at 0.8567 0.0000 0.2206
O ×2 at 0.6322 0.5000 0.8286
O ×4 at 0.8939 0.2644 0.9934
O ×4 at 0.1008 0.7373 0.9962
O ×4 at 0.7435 0.1126 0.4893
O ×4 at 0.7363 0.3895 0.4719
Volume 278.3 Å³ per formula unit, formation energy 4.49 eV per formula unit

---

K2Na2Sm4Ta2O13
Space group C2/c (No. 15), 92 atoms in the conventional cell
Cell: a = 24.069 Å, b = 5.650 Å, c = 11.186 Å, β = 116.56 °
K ×8 at 0.7494 0.0504 0.6326
Na ×8 at 0.8409 0.0361 0.9765
Sm ×8 at 0.5628 0.0439 0.4489
Sm ×8 at 0.9372 0.0351 0.8266
Ta ×8 at 0.6510 0.0328 0.7821
O ×8 at 0.6322 0.2736 0.6412
O ×8 at 0.6343 0.2267 0.3761
O ×8 at 0.8695 0.3088 0.8623
O ×8 at 0.7357 0.0617 0.8765
O ×4 at 0.5000 0.7422 0.7500
O ×8 at 0.6016 0.7695 0.3411
O ×8 at 0.9991 0.7510 0.5231
Volume 340.1 Å³ per formula unit, formation energy -73.09 eV per formula unit